Crystal structures (calculated, machine-learned potential, ±0.03 eV/atom)

BaCo2P2O8
Space group P2_1/c (No. 14), 26 atoms in the conventional cell
Cell: a = 8.022 Å, b = 4.963 Å, c = 9.254 Å, β = 92.87 °
Ba ×2 at 0.0000 0.5000 0.0000; neighbours 10 O at 2.74–3.25 Å
Co ×4 at 0.3472 0.9278 0.2067; neighbours 5 O at 1.96–2.25 Å
P ×4 at 0.7360 0.5076 0.6344; neighbours 4 O at 1.52–1.56 Å
O ×4 at 0.8587 0.1446 0.2358; neighbours 1 P at 1.53 Å, 1 Co at 2.25 Å, 2 Ba at 2.74–3.07 Å
O ×4 at 0.7817 0.4481 0.4782; neighbours 1 P at 1.54 Å, 1 Co at 1.96 Å, 2 Ba at 2.83–3.25 Å
O ×4 at 0.5625 0.3871 0.6685; neighbours 1 P at 1.56 Å, 2 Co at 2.00–2.05 Å
O ×4 at 0.7393 0.6875 0.1538; neighbours 1 P at 1.52 Å, 1 Co at 1.97 Å, 1 Ba at 2.75 Å
Volume 184.0 Å³ per formula unit, formation energy -2.472 eV/atom

BaCo2PrO6
Space group P4/mmm (No. 123), 10 atoms in the conventional cell
Cell: a = 3.876 Å, c = 7.534 Å
Ba ×1 at 0.5000 0.5000 0.0000; neighbours 12 O at 2.74–2.83 Å
Pr ×1 at 0.5000 0.5000 0.5000; neighbours 12 O at 2.58–2.74 Å
Co ×2 at 0.0000 0.0000 0.7491; neighbours 6 O at 1.88–1.95 Å
O ×4 at 0.5000 0.0000 0.7268; neighbours 2 Co at 1.95 Å, 2 Pr at 2.58 Å, 2 Ba at 2.83 Å
O ×1 at 0.0000 0.0000 0.0000; neighbours 2 Co at 1.89 Å, 4 Ba at 2.74 Å
O ×1 at 0.0000 0.0000 0.5000; neighbours 2 Co at 1.88 Å, 4 Pr at 2.74 Å
Volume 113.2 Å³ per formula unit, formation energy -2.203 eV/atom
Same arrangement of atoms: KNaMo2O6, BaSrSn2O6, BaNdZr2O6, BaSrCe2O6

Ba6Co4Pr2O15
Space group Cc (No. 9), 108 atoms in the conventional cell
Cell: a = 11.795 Å, b = 20.067 Å, c = 6.955 Å, β = 90.59 °
Ba ×4 at 0.5008 0.1644 0.9836; neighbours 12 O at 2.67–3.31 Å
Ba ×4 at 0.7369 0.0873 0.6811; neighbours 10 O at 2.71–3.23 Å
Ba ×4 at 0.2723 0.0857 0.6664; neighbours 9 O at 2.71–3.13 Å
Ba ×4 at 0.4953 0.3207 0.6728; neighbours 10 O at 2.68–3.44 Å
Ba ×4 at 0.2862 0.2362 0.3315; neighbours 8 O at 2.55–2.81 Å
Ba ×4 at 0.5013 0.5025 0.5225; neighbours 6 O at 2.55–2.79 Å
Pr ×4 at 0.7140 0.2383 0.3401; neighbours 8 O at 2.34–2.68 Å
Pr ×4 at 0.5034 0.0227 0.3364; neighbours 8 O at 2.35–2.63 Å
Co ×4 at 0.7359 0.0885 0.1818; neighbours 4 O at 1.79–1.94 Å
Co ×4 at 0.2654 0.0872 0.1627; neighbours 4 O at 1.80–1.96 Å
Co ×4 at 0.4977 0.3238 0.1754; neighbours 4 O at 1.79–1.96 Å
Co ×4 at 0.5013 0.1645 0.5163; neighbours 6 O at 1.88–2.06 Å
O ×4 at 0.3731 0.9663 0.5310; neighbours 1 Co at 1.90 Å, 2 Pr at 2.35–2.62 Å, 3 Ba at 2.84–3.04 Å
O ×4 at 0.7599 0.8337 0.5616; neighbours 1 Co at 1.79 Å, 1 Pr at 2.48 Å, 4 Ba at 2.55–3.10 Å
O ×4 at 0.3700 0.6976 0.5132; neighbours 1 Co at 1.92 Å, 1 Pr at 2.34 Å, 4 Ba at 2.77–3.18 Å
O ×4 at 0.6341 0.9675 0.5425; neighbours 1 Co at 1.90 Å, 2 Pr at 2.37–2.58 Å, 3 Ba at 2.86–3.10 Å
O ×4 at 0.2266 0.8423 0.5123; neighbours 1 Co at 1.81 Å, 1 Pr at 2.41 Å, 4 Ba at 2.81–3.24 Å
O ×4 at 0.6275 0.6899 0.5493; neighbours 1 Co at 1.79 Å, 4 Ba at 2.59–3.31 Å, 1 Pr at 2.68 Å
O ×4 at 0.6234 0.1234 0.3570; neighbours 2 Co at 1.94–2.00 Å, 2 Pr at 2.47–2.55 Å, 2 Ba at 2.71–3.07 Å
O ×4 at 0.3838 0.1181 0.3416; neighbours 2 Co at 1.96–2.06 Å, 1 Pr at 2.38 Å, 3 Ba at 2.63–3.01 Å
O ×4 at 0.5106 0.2466 0.3458; neighbours 2 Co at 1.96–2.03 Å, 1 Pr at 2.41 Å, 3 Ba at 2.66–3.01 Å
O ×4 at 0.3836 0.2044 0.6745; neighbours 1 Co at 1.95 Å, 1 Pr at 2.59 Å, 4 Ba at 2.67–2.72 Å
O ×4 at 0.6174 0.2053 0.6622; neighbours 1 Co at 1.88 Å, 4 Ba at 2.58–2.76 Å, 1 Pr at 2.61 Å
O ×4 at 0.5022 0.0846 0.6691; neighbours 1 Co at 1.93 Å, 2 Pr at 2.45–2.63 Å, 3 Ba at 2.71–2.77 Å
O ×4 at 0.1561 0.9591 0.7811; neighbours 1 Co at 1.80 Å, 5 Ba at 2.61–3.44 Å
O ×4 at 0.8525 0.9572 0.7813; neighbours 1 Co at 1.79 Å, 5 Ba at 2.55–3.31 Å
O ×4 at 0.4694 0.6000 0.8021; neighbours 1 Co at 1.80 Å, 4 Ba at 2.59–3.04 Å
Volume 411.5 Å³ per formula unit, formation energy -2.534 eV/atom

Ba2Co4Pr2O11
Space group Pmmm (No. 47), 19 atoms in the conventional cell
Cell: a = 3.862 Å, b = 7.562 Å, c = 7.903 Å
Ba ×2 at 0.0000 0.0000 0.2485; neighbours 12 O at 2.75–3.05 Å
Pr ×2 at 0.0000 0.5000 0.2670; neighbours 10 O at 2.51–2.67 Å
Co ×2 at 0.5000 0.7468 0.0000; neighbours 5 O at 1.87–1.98 Å
Co ×2 at 0.5000 0.7498 0.5000; neighbours 6 O at 1.89–2.13 Å
O ×2 at 0.0000 0.6906 0.0000; neighbours 2 Co at 1.98 Å, 2 Pr at 2.56 Å, 2 Ba at 3.05 Å
O ×4 at 0.5000 0.7083 0.2332; neighbours 2 Co at 1.87–2.13 Å, 2 Pr at 2.51 Å, 2 Ba at 2.93 Å
O ×1 at 0.5000 0.0000 0.0000; neighbours 2 Co at 1.91 Å, 4 Ba at 2.75 Å
O ×2 at 0.0000 0.7337 0.5000; neighbours 2 Co at 1.93 Å, 2 Pr at 2.55 Å, 2 Ba at 2.83 Å
O ×1 at 0.5000 0.0000 0.5000; neighbours 2 Co at 1.89 Å, 4 Ba at 2.77 Å
O ×1 at 0.5000 0.5000 0.5000; neighbours 2 Co at 1.89 Å, 4 Pr at 2.67 Å
Volume 230.8 Å³ per formula unit, formation energy -2.307 eV/atom

Ba4Co8Pr4O23
Space group P4/mmm (No. 123), 39 atoms in the conventional cell
Cell: a = 7.813 Å, c = 7.509 Å
Ba ×4 at 0.2484 0.2484 0.0000; neighbours 12 O at 2.74–2.96 Å
Pr ×4 at 0.2408 0.2408 0.5000; neighbours 11 O at 2.55–2.76 Å
Co ×2 at 0.5000 0.5000 0.7518; neighbours 5 O at 1.86 Å
Co ×2 at 0.0000 0.0000 0.7502; neighbours 6 O at 1.88–1.93 Å
Co ×4 at 0.0000 0.5000 0.7467; neighbours 6 O at 1.85–2.09 Å
O ×8 at 0.2458 0.0000 0.7296; neighbours 2 Co at 1.93–1.99 Å, 2 Pr at 2.55 Å, 2 Ba at 2.81 Å
O ×2 at 0.0000 0.5000 0.5000; neighbours 2 Co at 1.85 Å, 4 Pr at 2.76 Å
O ×2 at 0.0000 0.5000 0.0000; neighbours 2 Co at 1.90 Å, 4 Ba at 2.76 Å
O ×1 at 0.0000 0.0000 0.0000; neighbours 2 Co at 1.88 Å, 4 Ba at 2.74 Å
O ×8 at 0.2653 0.5000 0.7065; neighbours 2 Co at 1.86–2.09 Å, 2 Pr at 2.56 Å, 2 Ba at 2.96 Å
O ×1 at 0.5000 0.5000 0.0000; neighbours 2 Co at 1.86 Å, 4 Ba at 2.78 Å
O ×1 at 0.0000 0.0000 0.5000; neighbours 2 Co at 1.88 Å, 4 Pr at 2.66 Å
Volume 458.3 Å³ per formula unit, formation energy -2.262 eV/atom

BaSrCoPrO6
Space group F-43m (No. 216), 40 atoms in the conventional cell
Cell: a = 8.082 Å
Ba ×4 at 0.7500 0.7500 0.2500; neighbours 12 O at 2.86 Å
Sr ×4 at 0.7500 0.7500 0.7500; neighbours 12 O at 2.86 Å
Pr ×4 at 0.0000 0.0000 0.0000; neighbours 6 O at 2.15 Å
Co ×4 at 0.5000 0.5000 0.5000; neighbours 6 O at 1.90 Å
O ×24 at 0.7346 0.0000 0.0000; neighbours 1 Co at 1.90 Å, 1 Pr at 2.15 Å, 2 Sr at 2.86 Å, 2 Ba at 2.86 Å
Volume 132.0 Å³ per formula unit, formation energy -2.581 eV/atom
Same arrangement of atoms: SrCeCrSnO6, BaCeEuSbO6, KHfSnSbO6, KCaGdFeO6

---

Polymorphs of BaCo2P2O8 (±2 kcal/mol)

1) P-3, 197.0 Å³ per formula unit, relative energy 10.5 kcal/mol; a = 5.307 Å, c = 8.079 Å
   Ba (0.000, 0.000, 0.000): 12 O at 2.73–3.53 Å
   Co (0.333, 0.667, 0.690): 4 O at 1.89–1.97 Å
   P (0.333, 0.667, 0.270): 4 O at 1.50–1.54 Å
   O (0.571, 0.963, 0.201): 1 P at 1.54 Å, 1 Co at 1.97 Å, 2 Ba at 2.73–3.53 Å
   O (0.333, 0.667, 0.456): 1 P at 1.50 Å, 1 Co at 1.89 Å
2) P2_1/c, 184.0 Å³ per formula unit, relative energy 6.5 kcal/mol; a = 8.022 Å, b = 4.963 Å, c = 9.254 Å, β = 92.9 °
   Ba (0.000, 0.500, 0.000): 10 O at 2.74–3.25 Å
   Co (0.347, 0.928, 0.207): 5 O at 1.96–2.25 Å
   P (0.736, 0.508, 0.634): 4 O at 1.52–1.56 Å
   O (0.859, 0.145, 0.236): 1 P at 1.53 Å, 1 Co at 2.25 Å, 2 Ba at 2.74–3.07 Å
   O (0.782, 0.448, 0.478): 1 P at 1.54 Å, 1 Co at 1.96 Å, 2 Ba at 2.83–3.25 Å
   O (0.563, 0.387, 0.668): 1 P at 1.56 Å, 2 Co at 2.00–2.05 Å
   O (0.739, 0.688, 0.154): 1 P at 1.52 Å, 1 Co at 1.97 Å, 1 Ba at 2.75 Å
3) R-3, 155.2 Å³ per formula unit, relative energy 0.0 kcal/mol; a = 4.831 Å, c = 23.034 Å
   Ba (0.000, 0.000, 0.000): 12 O at 2.85–3.09 Å
   Co (0.667, 0.333, 0.163): 6 O at 2.07–2.10 Å
   P (0.333, 0.667, 0.092): 4 O at 1.51–1.55 Å
   O (0.333, 0.667, 0.026): 1 P at 1.51 Å, 3 Ba at 2.85 Å
   O (0.631, 0.654, 0.220): 1 P at 1.55 Å, 2 Co at 2.07–2.10 Å, 1 Ba at 3.09 Å

---

Crystal structures (±0.03 eV per atom)

Ba2CoCu2LaO7
Space group Pmmm (No. 47), 13 atoms in the conventional cell
Cell: a = 3.891 Å, b = 3.927 Å, c = 11.695 Å
Ba ×2; neighbours 10 O at 2.79–2.90 Å
La ×1; neighbours 8 O at 2.50–2.52 Å
Co ×1; neighbours 4 O at 1.77–1.96 Å
Cu ×2; neighbours 5 O at 1.95–2.31 Å
O ×2; neighbours 2 Cu at 1.95 Å, 2 La at 2.52 Å, 2 Ba at 2.90 Å
O ×2; neighbours 1 Co at 1.77 Å, 1 Cu at 2.31 Å, 4 Ba at 2.79 Å
O ×2; neighbours 2 Cu at 1.97 Å, 2 La at 2.50 Å, 2 Ba at 2.89 Å
O ×1; neighbours 2 Co at 1.96 Å, 4 Ba at 2.89 Å
Volume 178.7 Å³ per formula unit, formation energy -28.09 eV per formula unit

LiBa2CoCu2SmO7
Space group P1 (No. 1), 14 atoms in the conventional cell
Cell: a = 3.821 Å, b = 3.889 Å, c = 12.500 Å, α = 86.08 °, β = 89.95 °, γ = 89.99 °
Ba ×1; neighbours 9 O at 2.65–3.11 Å
Ba ×1; neighbours 9 O at 2.72–2.97 Å
Li ×1; neighbours 4 O at 1.93–2.20 Å
Sm ×1; neighbours 8 O at 2.39–2.48 Å
Co ×1; neighbours 4 O at 1.91–2.07 Å
Cu ×1; neighbours 4 O at 1.91–1.95 Å
Cu ×1; neighbours 5 O at 1.93–2.43 Å
O ×1; neighbours 2 Cu at 1.95 Å, 2 Sm at 2.44 Å, 2 Ba at 2.84 Å
O ×1; neighbours 2 Cu at 1.96 Å, 2 Sm at 2.39 Å, 2 Ba at 2.90 Å
O ×1; neighbours 1 Co at 2.07 Å, 2 Li at 2.18–2.20 Å, 4 Ba at 2.80–3.11 Å
O ×1; neighbours 1 Co at 1.91 Å, 1 Cu at 2.43 Å, 4 Ba at 2.76 Å
O ×1; neighbours 2 Cu at 1.91 Å, 2 Sm at 2.48 Å, 2 Ba at 2.84–2.87 Å
O ×1; neighbours 2 Cu at 1.93 Å, 2 Sm at 2.39 Å, 2 Ba at 2.94–2.97 Å
O ×1; neighbours 2 Li at 1.93–2.10 Å, 2 Co at 2.01 Å, 2 Ba at 2.65–2.72 Å
Volume 185.3 Å³ per formula unit, formation energy -29.77 eV per formula unit

LiBa2CoCu2SmO7
Space group Pm (No. 6), 14 atoms in the conventional cell
Cell: a = 3.889 Å, b = 11.525 Å, c = 4.085 Å, β = 91.77 °
Ba ×2; neighbours 10 O at 2.79–3.16 Å
Li ×1; neighbours 4 O at 2.01 Å
Sm ×1; neighbours 8 O at 2.29–2.74 Å
Co ×1; neighbours 4 O at 1.79–2.04 Å
Cu ×2; neighbours 5 O at 1.99–2.14 Å
O ×2; neighbours 2 Cu at 1.99–2.02 Å, 1 Li at 2.01 Å, 2 Sm at 2.29–2.74 Å, 2 Ba at 2.97–3.16 Å
O ×2; neighbours 1 Co at 1.79 Å, 1 Cu at 2.05 Å, 4 Ba at 2.79–2.89 Å
O ×2; neighbours 1 Li at 2.03 Å, 2 Cu at 2.07–2.14 Å, 2 Sm at 2.29–2.60 Å, 2 Ba at 2.91–3.09 Å
O ×1; neighbours 2 Co at 2.04 Å, 4 Ba at 2.81–2.85 Å
Volume 183.0 Å³ per formula unit, formation energy -27.83 eV per formula unit

BaMgCoCuYO5
Space group P1 (No. 1), 10 atoms in the conventional cell
Cell: a = 3.561 Å, b = 4.390 Å, c = 9.172 Å, α = 103.70 °, β = 90.97 °, γ = 91.09 °
Ba ×1; neighbours 9 O at 2.59–3.62 Å
Y ×1; neighbours 6 O at 2.24–2.34 Å
Mg ×1; neighbours 4 O at 1.96–2.02 Å
Co ×1; neighbours 5 O at 2.02–2.28 Å
Cu ×1; neighbours 2 O at 1.79–1.82 Å
O ×1; neighbours 2 Co at 2.02 Å, 2 Y at 2.29–2.34 Å, 2 Ba at 3.43–3.62 Å
O ×1; neighbours 2 Co at 2.13–2.28 Å, 2 Y at 2.32 Å, 2 Ba at 2.69 Å
O ×1; neighbours 1 Cu at 1.82 Å, 1 Mg at 2.02 Å, 2 Y at 2.24–2.31 Å
O ×1; neighbours 1 Cu at 1.79 Å, 2 Mg at 1.96–2.01 Å, 1 Ba at 2.59 Å
O ×1; neighbours 1 Mg at 2.01 Å, 1 Co at 2.02 Å, 4 Ba at 2.72–3.00 Å
Volume 139.3 Å³ per formula unit, formation energy -24.29 eV per formula unit

BaMgCoCuYO5
Space group Cm (No. 8), 20 atoms in the conventional cell
Cell: a = 19.284 Å, b = 4.109 Å, c = 3.329 Å, β = 90.06 °
Ba ×2; neighbours 7 O at 2.64–2.96 Å
Y ×2; neighbours 6 O at 2.15–2.47 Å
Mg ×2; neighbours 5 O at 2.07–2.31 Å
Co ×2; neighbours 5 O at 1.99–2.10 Å
Cu ×2; neighbours 3 O at 2.06–2.09 Å
O ×2; neighbours 2 Co at 1.99 Å, 2 Mg at 2.08 Å, 1 Ba at 2.64 Å
O ×2; neighbours 2 Co at 2.10 Å, 1 Mg at 2.13 Å, 2 Y at 2.26–2.37 Å
O ×2; neighbours 1 Co at 2.07 Å, 1 Cu at 2.09 Å, 2 Y at 2.15 Å
O ×2; neighbours 2 Cu at 2.06 Å, 2 Y at 2.29–2.47 Å, 2 Ba at 2.79–2.83 Å
O ×2; neighbours 2 Mg at 2.07–2.31 Å, 4 Ba at 2.66–2.96 Å
Volume 131.9 Å³ per formula unit, formation energy -23.64 eV per formula unit

Ba2CoCu2PrO7
Space group Pmmm (No. 47), 13 atoms in the conventional cell
Cell: a = 3.866 Å, b = 3.913 Å, c = 11.622 Å
Ba ×2; neighbours 10 O at 2.77–2.92 Å
Pr ×1; neighbours 8 O at 2.45–2.47 Å
Co ×1; neighbours 4 O at 1.78–1.96 Å
Cu ×2; neighbours 5 O at 1.94–2.33 Å
O ×2; neighbours 2 Cu at 1.94 Å, 2 Pr at 2.47 Å, 2 Ba at 2.92 Å
O ×2; neighbours 1 Co at 1.78 Å, 1 Cu at 2.33 Å, 4 Ba at 2.77 Å
O ×2; neighbours 2 Cu at 1.97 Å, 2 Pr at 2.45 Å, 2 Ba at 2.91 Å
O ×1; neighbours 2 Co at 1.96 Å, 4 Ba at 2.88 Å
Volume 175.8 Å³ per formula unit, formation energy -28.24 eV per formula unit

Ba2CoCu2S2O2
Space group I4/mmm (No. 139), 18 atoms in the conventional cell
Cell: a = 4.029 Å, c = 18.991 Å
Ba ×4; neighbours 4 O at 2.72 Å, 4 S at 3.25 Å
Co ×2; neighbours 4 O at 2.01 Å
Cu ×4; neighbours 4 S at 2.42 Å
S ×4; neighbours 4 Cu at 2.42 Å, 4 Ba at 3.25 Å
O ×4; neighbours 2 Co at 2.01 Å, 4 Ba at 2.72 Å
Volume 154.1 Å³ per formula unit, formation energy -14.67 eV per formula unit

BaSr3Co2Cu4S4O4
Space group P4mm (No. 99), 18 atoms in the conventional cell
Cell: a = 3.998 Å, c = 17.835 Å
Ba ×1; neighbours 4 O at 2.71 Å, 4 S at 3.24 Å
Sr ×1; neighbours 4 O at 2.56 Å, 4 S at 3.16 Å
Sr ×1; neighbours 4 O at 2.58 Å, 4 S at 3.13 Å
Sr ×1; neighbours 4 O at 2.55 Å, 4 S at 3.13 Å
Co ×1; neighbours 4 O at 2.00 Å, 1 S at 2.83 Å
Co ×1; neighbours 4 O at 2.00 Å, 1 S at 2.93 Å
Cu ×2; neighbours 4 S at 2.41–2.44 Å
Cu ×2; neighbours 4 S at 2.42–2.43 Å
S ×1; neighbours 4 Cu at 2.44 Å, 1 Co at 2.93 Å, 4 Sr at 3.13 Å
S ×1; neighbours 4 Cu at 2.43 Å, 1 Co at 2.83 Å, 4 Sr at 3.13 Å
S ×1; neighbours 4 Cu at 2.41 Å, 4 Ba at 3.24 Å
S ×1; neighbours 4 Cu at 2.42 Å, 4 Sr at 3.16 Å
O ×2; neighbours 2 Co at 2.00 Å, 2 Sr at 2.55 Å, 2 Ba at 2.71 Å
O ×2; neighbours 2 Co at 2.00 Å, 4 Sr at 2.56 Å
Volume 285.1 Å³ per formula unit, formation energy -29.62 eV per formula unit